Relaxed crystal structures (computed, machine-learned potential, ±0.05 eV/atom)

MgHfHg2
Space group P4/mmm (No. 123), 4 atoms in the conventional cell
Cell: a = 4.791 Å, c = 3.504 Å
Hf ×1 at 0.0000 0.0000 0.5000
Mg ×1 at 0.5000 0.5000 0.5000
Hg ×2 at 0.5000 0.0000 0.0000
Volume 80.4 Å³ per formula unit, formation energy -0.265 eV/atom

Fe11Ti5O24
Space group P1 (No. 1), 40 atoms in the conventional cell
Cell: a = 7.425 Å, b = 7.426 Å, c = 8.740 Å, α = 66.86 °, β = 66.87 °, γ = 85.66 °
Ti ×1 at 0.2191 0.2197 0.8496
Ti ×1 at 0.7184 0.7193 0.8541
Ti ×1 at 0.4725 0.9659 0.3558
Ti ×1 at 0.9683 0.4733 0.3550
Ti ×1 at 0.2820 0.2820 0.1460
Fe ×1 at 0.5311 0.5308 0.6455
Fe ×1 at 0.0296 0.0306 0.6444
Fe ×1 at 0.7209 0.2191 0.8503
Fe ×1 at 0.7842 0.2804 0.1466
Fe ×1 at 0.0321 0.5345 0.6459
Fe ×1 at 0.2171 0.7223 0.8543
Fe ×1 at 0.2820 0.7846 0.1461
Fe ×1 at 0.5353 0.0341 0.6444
Fe ×1 at 0.9650 0.9652 0.3548
Fe ×1 at 0.4719 0.4678 0.3568
Fe ×1 at 0.7844 0.7832 0.1413
O ×1 at 0.7243 0.5298 0.7608
O ×1 at 0.0441 0.6985 0.4048
O ×1 at 0.1944 0.0666 0.0895
O ×1 at 0.4729 0.7789 0.2610
O ×1 at 0.2158 0.0447 0.3907
O ×1 at 0.5370 0.1996 0.0980
O ×1 at 0.2235 0.0303 0.7600
O ×1 at 0.5467 0.1986 0.4029
O ×1 at 0.9608 0.2914 0.8976
O ×1 at 0.6950 0.5607 0.0892
O ×1 at 0.2949 0.4461 0.6005
O ×1 at 0.9815 0.2811 0.2603
O ×1 at 0.0252 0.7195 0.7541
O ×1 at 0.7134 0.5409 0.3942
O ×1 at 0.2922 0.4458 0.9140
O ×1 at 0.0487 0.6992 0.0987
O ×1 at 0.4427 0.8074 0.5912
O ×1 at 0.7728 0.9666 0.2539
O ×1 at 0.4627 0.7930 0.8939
O ×1 at 0.7969 0.9468 0.5966
O ×1 at 0.5242 0.2201 0.7534
O ×1 at 0.7927 0.9507 0.9038
O ×1 at 0.9459 0.3099 0.5895
O ×1 at 0.2778 0.4609 0.2507
Volume 405.8 Å³ per formula unit, formation energy -2.243 eV/atom

Cu5P3O13
Space group P2_1/m (No. 11), 42 atoms in the conventional cell
Cell: a = 8.098 Å, b = 6.072 Å, c = 9.789 Å, β = 90.24 °
Cu ×4 at 0.6451 0.5052 0.2866
Cu ×2 at 0.7236 0.2500 0.9546
Cu ×2 at 0.3533 0.7500 0.4198
Cu ×2 at 0.9327 0.2500 0.3836
P ×2 at 0.6331 0.7500 0.0048
P ×2 at 0.0029 0.2500 0.7267
P ×2 at 0.6571 0.7500 0.6098
O ×2 at 0.4584 0.7500 0.9357
O ×2 at 0.4000 0.2500 0.8390
O ×4 at 0.1145 0.0440 0.7158
O ×4 at 0.4071 0.4582 0.3158
O ×2 at 0.8816 0.2500 0.6060
O ×4 at 0.2643 0.0531 0.0398
O ×2 at 0.5879 0.7500 0.4609
O ×2 at 0.1596 0.2500 0.3988
O ×2 at 0.0797 0.7500 0.1344
O ×2 at 0.2996 0.7500 0.6153
Volume 240.7 Å³ per formula unit, formation energy -1.639 eV/atom

Mg14HfZn
Space group Amm2 (No. 38), 32 atoms in the conventional cell
Cell: a = 10.095 Å, b = 6.229 Å, c = 11.072 Å
Hf ×2 at 0.5000 0.0000 0.6740
Mg ×2 at 0.0000 0.5000 0.6675
Mg ×2 at 0.0000 0.0000 0.6667
Mg ×4 at 0.5000 0.7444 0.4235
Mg ×4 at 0.0000 0.7528 0.4172
Mg ×8 at 0.2564 0.7523 0.5837
Mg ×4 at 0.2637 0.0000 0.3261
Mg ×4 at 0.2503 0.5000 0.3302
Zn ×2 at 0.5000 0.5000 0.6617
Volume 348.1 Å³ per formula unit, formation energy 0.033 eV/atom